# Solid-state reactions, energies at 0 K (computed, machine-learned potential)

Sr3N2 + 2 NdBr3 = 3 SrBr2 + 2 NdN
Formation energies (eV): Sr3N2 -2.9639; NdBr3 -8.7234; SrBr2 -7.3594; NdN -3.1589.
ΔE = 3×(-7.3594) + 2×(-3.1589) − 1×(-2.9639) − 2×(-8.7234) ≈ -7.99 ± 0.4 eV

4 CsCl + ZrI4 = 4 CsI + ZrCl4
Formation energies (eV): CsCl -4.601; ZrI4 -5.165; CsI -3.609; ZrCl4 -10.244.
ΔE = 4×(-3.609) + 1×(-10.244) − 4×(-4.601) − 1×(-5.165) ≈ -1.11 ± 0.09 eV

3 CaBr2 + Lu2O3 = 3 CaO + 2 LuBr3
Formation energies (eV): CaBr2 -6.9630; Lu2O3 -19.8721; CaO -6.5841; LuBr3 -7.9620.
ΔE = 3×(-6.5841) + 2×(-7.9620) − 3×(-6.9630) − 1×(-19.8721) ≈ 5.08 ± 0.2 eV

2 La2S3 + 3 ZrO2 = 2 La2O3 + 3 ZrS2
Formation energies (eV): La2S3 -12.45; ZrO2 -11.40; La2O3 -18.57; ZrS2 -5.23.
ΔE = 2×(-18.57) + 3×(-5.23) − 2×(-12.45) − 3×(-11.40) = 6.27 ± 0.4 eV

Ca3N2 + 2 LaBr3 = 3 CaBr2 + 2 LaN
Formation energies (eV): Ca3N2 -4.216; LaBr3 -9.172; CaBr2 -6.963; LaN -2.821.
ΔE = 3×(-6.963) + 2×(-2.821) − 1×(-4.216) − 2×(-9.172) ≈ -3.97 ± 0.4 eV

2 SrO + ZrSe2 = 2 SrSe + ZrO2
Formation energies (eV): SrO -6.15; ZrSe2 -4.56; SrSe -4.76; ZrO2 -11.40.
ΔE = 2×(-4.76) + 1×(-11.40) − 2×(-6.15) − 1×(-4.56) = -4.06 ± 0.2 eV

3 CaF2 + 2 ScBr3 = 3 CaBr2 + 2 ScF3
Formation energies (eV): CaF2 -12.776; ScBr3 -7.370; CaBr2 -6.963; ScF3 -17.129.
ΔE = 3×(-6.963) + 2×(-17.129) − 3×(-12.776) − 2×(-7.370) ≈ -2.08 ± 0.12 eV

2 CdCl2 + ZrTe2 = 2 CdTe + ZrCl4
Formation energies (eV): CdCl2 -4.087; ZrTe2 -3.079; CdTe -1.063; ZrCl4 -10.244.
ΔE = 2×(-1.063) + 1×(-10.244) − 2×(-4.087) − 1×(-3.079) ≈ -1.12 ± 0.3 eV

* * *

# Sr3Mn2N4 polymorphs (±6 kJ/mol)

1) Pnna, 139.6 Å³ per formula unit, relative energy 0.0 kJ/mol; a = 5.872 Å, b = 9.999 Å, c = 9.511 Å
   Sr: 6 N at 2.52–3.24 Å
   Mn: 4 N at 1.85–2.07 Å, 2 Mn at 2.58 Å
   N: 2 Mn at 1.85–2.07 Å, 4 to 5 Sr at 2.52–3.24 Å
2) P-1, 139.0 Å³ per formula unit, relative energy 61.2 kJ/mol; a = 5.676 Å, b = 7.081 Å, c = 7.121 Å, α = 76.5 °, β = 87.6 °, γ = 87.3 °
   Sr: 6 N at 2.58–3.04 Å
   Mn: 4 N at 1.83–2.13 Å, 1 Mn at 2.53–2.55 Å
   N: 2 Mn at 1.83–2.13 Å, 4 to 5 Sr at 2.58–3.04 Å

* * *

# Solid-state reactions, energies at 0 K

Sr3N2 + Nd2S3 -> 3 SrS + 2 NdN   -142 ± 8 kcal/mol
3 CaF2 + Sr3N2 -> Ca3N2 + 3 SrF2   -28 ± 11 kcal/mol
GaCl3 + LuI3 -> GaI3 + LuCl3   -23 ± 1.3 kcal/mol
6 AgI + Y2S3 -> 3 Ag2S + 2 YI3   47 ± 9 kcal/mol
MgS + CaCl2 -> MgCl2 + CaS   5 ± 3 kcal/mol
2 Nd2O3 + 3 HfSe2 -> 2 Nd2Se3 + 3 HfO2   -131 ± 13 kcal/mol